## Relaxed crystal structures (calculated, ±0.05 eV/atom)

Na3Bi2H42C18N6I9O9
Space group P1 (No. 1), 178 atoms in the conventional cell
Cell: a = 12.477 Å, b = 13.198 Å, c = 17.846 Å, α = 73.69 °, β = 74.78 °, γ = 62.82 °
Na: neighbours 5 to 6 O at 2.27–2.67 Å, 0 to 1 I at 3.75 Å
Bi: neighbours 0 to 1 O at 2.36–2.61 Å, 4 I at 2.90–3.23 Å
H: neighbours 1 C at 1.08 Å
C: neighbours 1 to 3 H at 1.08 Å, 0 to 1 O at 1.23 Å, 1 N at 1.33–1.45 Å
I: neighbours 0 to 2 Bi at 2.90–3.23 Å, 0 to 1 O at 1.89–2.02 Å, 0 to 1 Na at 3.75 Å
N: neighbours 3 C at 1.33–1.45 Å
O: neighbours 0 to 1 C at 1.23 Å, 1 to 2 Na at 2.27–2.67 Å, 0 to 1 I at 1.89–2.02 Å, 0 to 2 Bi at 2.36–2.61 Å
Volume 1238.9 Å³ per formula unit, formation energy -0.378 eV/atom

Na6Hf4Ti4Si7S5O48
Space group P1 (No. 1), 222 atoms in the conventional cell
Cell: a = 8.745 Å, b = 15.146 Å, c = 22.302 Å, α = 89.68 °, β = 89.84 °, γ = 89.94 °
Na: neighbours 5 to 8 O at 2.28–3.00 Å
Hf: neighbours 6 O at 1.90–2.31 Å
Ti: neighbours 6 O at 1.78–2.28 Å
Si: neighbours 4 O at 1.58–1.67 Å
S: neighbours 4 O at 1.44–1.51 Å
O: neighbours 0 to 1 Si at 1.58–1.67 Å, 0 to 1 Ti at 1.78–2.28 Å, 0 to 2 Na at 2.28–3.00 Å, 0 to 1 Hf at 1.90–2.31 Å, 0 to 1 S at 1.44–1.51 Å
Volume 984.7 Å³ per formula unit, formation energy -2.740 eV/atom

MgPd2As
Space group Imm2 (No. 44), 8 atoms in the conventional cell
Cell: a = 3.878 Å, b = 7.027 Å, c = 4.644 Å
Mg ×2 at 0.0000 0.0000 0.2485
As ×2 at 0.5000 0.0000 0.6588
Pd ×4 at 0.0000 0.2154 0.7962
Volume 63.3 Å³ per formula unit, formation energy -0.548 eV/atom

Mg14MnFe
Space group Amm2 (No. 38), 32 atoms in the conventional cell
Cell: a = 10.017 Å, b = 6.229 Å, c = 10.830 Å
Mg ×2 at 0.0000 0.5000 0.6654
Mg ×2 at 0.0000 0.0000 0.6663
Mg ×4 at 0.5000 0.7513 0.4135
Mg ×4 at 0.0000 0.7491 0.4180
Mg ×8 at 0.2659 0.7531 0.5868
Mg ×4 at 0.2520 0.0000 0.3310
Mg ×4 at 0.2581 0.5000 0.3293
Mn ×2 at 0.5000 0.5000 0.6687
Fe ×2 at 0.5000 0.0000 0.6693
Volume 337.9 Å³ per formula unit, formation energy 0.094 eV/atom

CaPbF6
Space group Fm-3m (No. 225), 32 atoms in the conventional cell
Cell: a = 8.559 Å
Ca ×4 at 0.0000 0.0000 0.0000
Pb ×4 at 0.5000 0.0000 0.0000
F ×24 at 0.0000 0.0000 0.2618
Volume 156.7 Å³ per formula unit, formation energy -2.800 eV/atom
Same arrangement of atoms: WReO6, HfVF6, FeZrF6, CaZrF6

Nd2MnFeO6
Space group P2_1/c (No. 14), 20 atoms in the conventional cell
Cell: a = 5.402 Å, b = 5.703 Å, c = 9.303 Å, β = 125.23 °
Nd ×4 at 0.7361 0.5635 0.2501
Mn ×2 at 0.0000 0.5000 0.0000
Fe ×2 at 0.5000 0.5000 0.5000
O ×4 at 0.7453 0.1887 0.9514
O ×4 at 0.6581 0.8050 0.4548
O ×4 at 0.8458 0.9747 0.2556
Volume 117.0 Å³ per formula unit, formation energy -2.902 eV/atom

LiMg6Mo
Space group Cmmm (No. 65), 16 atoms in the conventional cell
Cell: a = 8.579 Å, b = 8.601 Å, c = 4.333 Å
Li ×2 at 0.5000 0.5000 0.5000
Mg ×4 at 0.7500 0.7500 0.5000
Mg ×4 at 0.7628 0.5000 0.0000
Mg ×4 at 0.5000 0.2362 0.0000
Mo ×2 at 0.5000 0.0000 0.5000
Volume 159.9 Å³ per formula unit, formation energy 0.161 eV/atom

Tm2PtZn
Space group Fm-3m (No. 225), 16 atoms in the conventional cell
Cell: a = 6.887 Å
Tm ×8 at 0.2500 0.2500 0.7500
Zn ×4 at 0.0000 0.0000 0.5000
Pt ×4 at 0.5000 0.0000 0.5000
Volume 81.7 Å³ per formula unit, formation energy -0.809 eV/atom
Same arrangement of atoms: Nd2AgGa, Pm2ZnAl, Ce2HgPb, Ca2MgCd